Crystal structures (computed, ±0.05 eV per atom)

CrFeH18N6F6
Space group Pa-3 (No. 205), 128 atoms in the conventional cell
Cell: a = 9.985 Å
Cr ×4 at 0.5000 0.5000 0.5000
Fe ×4 at 0.0000 0.0000 0.0000
H ×24 at 0.7392 0.0552 0.1047
H ×24 at 0.6305 0.0408 0.2259
H ×24 at 0.6775 0.3691 0.3650
N ×24 at 0.8697 0.1426 0.4246
F ×24 at 0.6153 0.1417 0.5634
Volume 248.9 Å³ per formula unit, formation energy -32.54 eV per formula unit

Na2CrFeF7
Space group C2/c (No. 15), 176 atoms in the conventional cell
Cell: a = 12.491 Å, b = 7.341 Å, c = 24.477 Å, β = 99.74 °
Na ×8 at 0.3760 0.4882 0.6211
Na ×4 at 0.0000 0.2072 0.7500
Na ×8 at 0.2477 0.4517 0.7472
Na ×4 at 0.0000 0.0000 0.0000
Na ×4 at 0.0000 0.5000 0.5000
Na ×4 at 0.7500 0.7500 0.5000
Cr ×8 at 0.1267 0.7639 0.1253
Cr ×4 at 0.0000 0.2483 0.2500
Cr ×4 at 0.2500 0.2500 0.0000
Fe ×8 at 0.1220 0.5093 0.3719
Fe ×8 at 0.1273 0.2614 0.1260
F ×8 at 0.1797 0.5243 0.1432
F ×8 at 0.8377 0.4166 0.5469
F ×8 at 0.2206 0.6903 0.3440
F ×8 at 0.5807 0.5594 0.2911
F ×8 at 0.8870 0.2484 0.2926
F ×8 at 0.9188 0.5578 0.7100
F ×8 at 0.9856 0.2804 0.6419
F ×8 at 0.8340 0.8131 0.2967
F ×8 at 0.9108 0.7200 0.4531
F ×8 at 0.9738 0.3286 0.0979
F ×8 at 0.7685 0.6961 0.6093
F ×8 at 0.4285 0.4983 0.8931
F ×8 at 0.3300 0.4608 0.0315
F ×8 at 0.8592 0.2781 0.4556
Volume 138.3 Å³ per formula unit, formation energy -31.76 eV per formula unit

K2CrH2F8
Space group P2_1/c (No. 14), 26 atoms in the conventional cell
Cell: a = 5.196 Å, b = 7.959 Å, c = 8.360 Å, β = 92.23 °
K ×4 at 0.9247 0.3115 0.2115
Cr ×2 at 0.5000 0.0000 0.0000
H ×4 at 0.6361 0.6640 0.0524
F ×4 at 0.4055 0.7754 0.0356
F ×4 at 0.7971 0.6052 0.0602
F ×4 at 0.2168 0.0685 0.0952
F ×4 at 0.6737 0.0027 0.1897
Volume 172.7 Å³ per formula unit, formation energy -33.02 eV per formula unit

CrH12N3O3F6
Space group P-1 (No. 2), 50 atoms in the conventional cell
Cell: a = 6.472 Å, b = 6.853 Å, c = 9.300 Å, α = 86.60 °, β = 83.74 °, γ = 70.52 °
Cr ×1 at 0.5000 0.5000 0.5000
Cr ×1 at 0.0000 0.0000 0.0000
H ×2 at 0.2881 0.8970 0.6424
H ×2 at 0.2587 0.1514 0.6329
H ×2 at 0.0346 0.0761 0.6460
H ×2 at 0.3270 0.9201 0.4212
H ×2 at 0.9183 0.7216 0.7948
H ×2 at 0.7574 0.6349 0.7002
H ×2 at 0.0135 0.6225 0.6286
H ×2 at 0.9368 0.4068 0.8787
H ×2 at 0.6061 0.2318 0.8589
H ×2 at 0.3393 0.2526 0.8673
H ×2 at 0.4101 0.4691 0.8612
H ×2 at 0.5441 0.1938 0.0797
N ×2 at 0.1956 0.0417 0.6042
N ×2 at 0.9153 0.6140 0.7236
N ×2 at 0.4474 0.3189 0.8982
O ×2 at 0.2033 0.0453 0.4526
O ×2 at 0.0098 0.4145 0.7807
O ×2 at 0.4288 0.3218 0.0499
F ×2 at 0.8079 0.3894 0.5079
F ×2 at 0.5323 0.7298 0.3823
F ×2 at 0.5260 0.3451 0.3302
F ×2 at 0.8499 0.0459 0.8291
F ×2 at 0.0945 0.7103 0.9669
F ×2 at 0.7373 0.9865 0.1114
Volume 193.2 Å³ per formula unit, formation energy -29.39 eV per formula unit

CrH12N3O3F6
Space group P-1 (No. 2), 50 atoms in the conventional cell
Cell: a = 6.916 Å, b = 6.958 Å, c = 9.015 Å, α = 81.95 °, β = 86.83 °, γ = 69.02 °
Cr ×1 at 0.5000 0.5000 0.5000
Cr ×1 at 0.0000 0.0000 0.0000
H ×2 at 0.2707 0.8812 0.6421
H ×2 at 0.2747 0.1227 0.6320
H ×2 at 0.0476 0.0875 0.6460
H ×2 at 0.2968 0.9469 0.4125
H ×2 at 0.9111 0.6163 0.8475
H ×2 at 0.7876 0.6046 0.6919
H ×2 at 0.1088 0.5335 0.6190
H ×2 at 0.8605 0.3986 0.8205
H ×2 at 0.4606 0.2686 0.8009
H ×2 at 0.3131 0.2104 0.9435
H ×2 at 0.3692 0.5658 0.8546
H ×2 at 0.5549 0.2099 0.9790
N ×2 at 0.1951 0.0353 0.6019
N ×2 at 0.8981 0.5238 0.7706
N ×2 at 0.4235 0.2771 0.9127
O ×2 at 0.1808 0.0651 0.4447
O ×2 at 0.0903 0.4334 0.7032
O ×2 at 0.3249 0.4849 0.9383
F ×2 at 0.7909 0.3814 0.5187
F ×2 at 0.5156 0.7546 0.3917
F ×2 at 0.5244 0.3792 0.3191
F ×2 at 0.8654 0.1548 0.8205
F ×2 at 0.9145 0.7784 0.9642
F ×2 at 0.7422 0.0981 0.1061
Volume 200.5 Å³ per formula unit, formation energy -29.03 eV per formula unit

Na2CrH2F8
Space group C2/m (No. 12), 26 atoms in the conventional cell
Cell: a = 7.333 Å, b = 7.859 Å, c = 5.349 Å, β = 115.17 °
Na ×4 at 0.5000 0.2390 0.5000
Cr ×2 at 0.5000 0.5000 0.0000
H ×4 at 0.6526 0.0000 0.2238
F ×8 at 0.6603 0.3384 0.2227
F ×4 at 0.8591 0.0000 0.2203
F ×4 at 0.5406 0.0000 0.2701
Volume 139.5 Å³ per formula unit, formation energy -32.38 eV per formula unit

---

Crystal structures (±1.2 kcal/mol per atom)

### CrH8SiO4F6
Space group P2_1/c (No. 14), 40 atoms in the conventional cell
Cell: a = 5.353 Å, b = 9.728 Å, c = 7.301 Å, β = 105.19 °
Cr ×2 at 0.5000 0.0000 0.0000; neighbours 4 O at 2.05 Å, 2 F at 2.35 Å
Si ×2 at 0.0000 0.0000 0.5000; neighbours 6 F at 1.67–1.70 Å
H ×4 at 0.7257 0.8531 0.7806; neighbours 1 O at 0.97 Å
H ×4 at 0.7212 0.7623 0.9545; neighbours 1 O at 0.97 Å
H ×4 at 0.7455 0.2281 0.9455; neighbours 1 O at 0.97 Å
H ×4 at 0.7539 0.1286 0.7799; neighbours 1 O at 0.97 Å
O ×4 at 0.6297 0.8359 0.8743; neighbours 2 H at 0.97 Å, 1 Cr at 2.05 Å
O ×4 at 0.7435 0.1317 0.9106; neighbours 2 H at 0.97 Å, 1 Cr at 2.05 Å
F ×4 at 0.1981 0.0447 0.7086; neighbours 1 Si at 1.67 Å, 1 Cr at 2.35 Å
F ×4 at 0.7706 0.1058 0.5432; neighbours 1 Si at 1.69 Å
F ×4 at 0.8837 0.8678 0.6053; neighbours 1 Si at 1.70 Å
Volume 183.4 Å³ per formula unit, formation energy −912 kcal/mol

### Hg3CrF6
Space group P1 (No. 1), 10 atoms in the conventional cell
Cell: a = 5.173 Å, b = 5.238 Å, c = 7.990 Å, α = 71.30 °, β = 86.31 °, γ = 78.21 °
Cr ×1 at 0.0008 0.9510 0.0000; neighbours 6 F at 1.89–1.91 Å
Hg ×1 at 0.5008 0.4511 0.9999; neighbours 6 F at 2.17–2.35 Å
Hg ×1 at 0.9973 0.7126 0.4656; neighbours 2 F at 2.58–2.59 Å, 2 Hg at 2.67 Å
Hg ×1 at 0.9969 0.1794 0.5340; neighbours 2 F at 2.58 Å, 2 Hg at 2.67 Å
F ×1 at 0.2285 0.6775 0.1760; neighbours 1 Cr at 1.91 Å, 2 Hg at 2.35–2.58 Å
F ×1 at 0.7728 0.2243 0.8241; neighbours 1 Cr at 1.91 Å, 2 Hg at 2.34–2.58 Å
F ×1 at 0.2230 0.8438 0.8240; neighbours 1 Cr at 1.91 Å, 2 Hg at 2.34–2.59 Å
F ×1 at 0.7785 0.0582 0.1760; neighbours 1 Cr at 1.91 Å, 2 Hg at 2.34–2.59 Å
F ×1 at 0.2055 0.2133 0.9943; neighbours 1 Cr at 1.89 Å, 1 Hg at 2.17 Å
F ×1 at 0.7960 0.6887 0.0061; neighbours 1 Cr at 1.89 Å, 1 Hg at 2.17 Å
Volume 200.7 Å³ per formula unit, formation energy −415 kcal/mol

### HgCrF6
Space group P-1 (No. 2), 8 atoms in the conventional cell
Cell: a = 5.019 Å, b = 5.073 Å, c = 5.547 Å, α = 91.98 °, β = 115.58 °, γ = 118.60 °
Cr ×1 at 0.0000 0.0000 0.0000; neighbours 6 F at 1.79–1.87 Å
Hg ×1 at 0.0000 0.5000 0.5000; neighbours 6 F at 2.17–2.35 Å
F ×2 at 0.5767 0.9426 0.7841; neighbours 1 Cr at 1.79 Å, 1 Hg at 2.34 Å
F ×2 at 0.1496 0.2009 0.7809; neighbours 1 Cr at 1.79 Å, 1 Hg at 2.35 Å
F ×2 at 0.1603 0.3826 0.2290; neighbours 1 Cr at 1.87 Å, 1 Hg at 2.17 Å
Volume 106.5 Å³ per formula unit, formation energy −395 kcal/mol

### Na2HgCrF6
Space group P1 (No. 1), 10 atoms in the conventional cell
Cell: a = 5.648 Å, b = 5.655 Å, c = 6.090 Å, α = 90.25 °, β = 117.38 °, γ = 119.84 °
Na ×1 at 0.6268 0.3139 0.9407; neighbours 6 F at 2.24–2.36 Å
Na ×1 at 0.5720 0.7866 0.3582; neighbours 6 F at 2.24–2.45 Å
Cr ×1 at 0.9752 0.9876 0.9627; neighbours 6 F at 1.90–1.92 Å
Hg ×1 at 0.0515 0.5245 0.5763; neighbours 3 F at 2.40 Å
F ×1 at 0.5788 0.6267 0.7316; neighbours 1 Cr at 1.92 Å, 2 Na at 2.24–2.44 Å, 1 Hg at 2.41 Å
F ×1 at 0.8116 0.0414 0.1562; neighbours 1 Cr at 1.90 Å, 2 Na at 2.24–2.35 Å
F ×1 at 0.3829 0.3431 0.1561; neighbours 1 Cr at 1.90 Å, 2 Na at 2.25–2.35 Å
F ×1 at 0.1151 0.7720 0.1560; neighbours 1 Cr at 1.90 Å, 2 Na at 2.25–2.36 Å
F ×1 at 0.7802 0.1531 0.7311; neighbours 1 Cr at 1.92 Å, 2 Na at 2.24–2.43 Å, 1 Hg at 2.41 Å
F ×1 at 0.1059 0.9510 0.7310; neighbours 1 Cr at 1.92 Å, 2 Na at 2.24–2.45 Å, 1 Hg at 2.40 Å
Volume 142.8 Å³ per formula unit, formation energy −579 kcal/mol

### KCrF3
Space group Ibam (No. 72), 20 atoms in the conventional cell
Cell: a = 5.944 Å, b = 6.021 Å, c = 8.045 Å
K ×4 at 0.5000 0.5000 0.7500; neighbours 12 F at 2.73–3.13 Å
Cr ×4 at 0.0000 0.5000 0.0000; neighbours 6 F at 1.97–2.30 Å
F ×8 at 0.2358 0.1978 0.5000; neighbours 2 Cr at 1.97–2.30 Å, 4 K at 2.73–3.13 Å
F ×4 at 0.5000 0.0000 0.2500; neighbours 2 Cr at 2.01 Å, 4 K at 2.97–3.01 Å
Volume 72.0 Å³ per formula unit, formation energy −331 kcal/mol

### K3CrF6
Space group R-3m (No. 166), 30 atoms in the conventional cell
Cell: a = 10.269 Å, c = 8.559 Å
K ×9 at 0.1667 0.3333 0.8333; neighbours 6 F at 2.60–2.82 Å
Cr ×3 at 0.6667 0.3333 0.3333; neighbours 6 F at 1.91 Å
F ×18 at 0.4867 0.2434 0.4557; neighbours 1 Cr at 1.91 Å, 3 K at 2.60–2.82 Å
Volume 260.5 Å³ per formula unit, formation energy −690 kcal/mol
Same arrangement of atoms: K3OsF6, K3RuF6, K3IrF6, Rb3CrF6